Crystal structures (computed, machine-learned potential, ±5 kJ/mol per atom)

Tc2SiSb
Space group Cm (No. 8), 8 atoms in the conventional cell
Cell: a = 9.141 Å, b = 3.129 Å, c = 6.167 Å, β = 132.13 °
Si ×2 at 0.4533 0.5000 0.8804; neighbours 6 Tc at 2.47–2.82 Å, 3 Sb at 2.87–2.92 Å
Tc ×2 at 0.3178 0.0000 0.4646; neighbours 3 Si at 2.51–2.82 Å, 3 Sb at 2.58–2.64 Å, 6 Tc at 2.98–3.36 Å
Tc ×2 at 0.1908 0.0000 0.8122; neighbours 3 Si at 2.47–2.65 Å, 3 Sb at 2.62–2.71 Å, 6 Tc at 2.98–3.36 Å
Sb ×2 at 0.0378 0.5000 0.3428; neighbours 6 Tc at 2.58–2.71 Å, 3 Si at 2.87–2.92 Å, 2 Sb at 3.13 Å
Volume 65.4 Å³ per formula unit, formation energy 14 kJ/mol

Sc3H20N5F14
Space group I4_1/a (No. 88), 168 atoms in the conventional cell, origin choice 2
Cell: a = 7.989 Å, c = 25.275 Å
Sc ×8 at 0.5000 0.7500 0.8757; neighbours 6 F at 1.98–2.04 Å
Sc ×4 at 0.5000 0.7500 0.1250; neighbours 6 F at 2.00–2.02 Å
H ×16 at 0.9876 0.1447 0.1022; neighbours 1 N at 1.02 Å
H ×16 at 0.1290 0.9040 0.2637; neighbours 1 N at 1.03 Å
H ×16 at 0.2396 0.0221 0.2208; neighbours 1 N at 1.02 Å
H ×16 at 0.1850 0.1013 0.2791; neighbours 1 N at 1.03 Å
H ×16 at 0.3289 0.9541 0.2777; neighbours 1 N at 1.04 Å
N ×4 at 0.0000 0.2500 0.1250; neighbours 4 H at 1.02 Å
N ×16 at 0.2562 0.9698 0.0095; neighbours 4 H at 1.02–1.04 Å
F ×16 at 0.9712 0.4292 0.9304; neighbours 1 Sc at 2.03 Å
F ×16 at 0.4831 0.9280 0.3200; neighbours 1 Sc at 1.98 Å
F ×16 at 0.5418 0.9987 0.1266; neighbours 2 Sc at 2.02–2.04 Å
F ×8 at 0.5000 0.7500 0.0459; neighbours 1 Sc at 2.00 Å
Volume 403.3 Å³ per formula unit, formation energy −7677 kJ/mol

SbPN2O4F
Space group P-1 (No. 2), 18 atoms in the conventional cell
Cell: a = 6.356 Å, b = 6.366 Å, c = 6.898 Å, α = 81.32 °, β = 69.81 °, γ = 89.29 °
Sb ×2 at 0.1993 0.2302 0.6251; neighbours 1 F at 1.85 Å, 4 O at 2.06 Å
P ×2 at 0.2506 0.7513 0.5003; neighbours 4 O at 1.53 Å
N ×2 at 0.3425 0.5255 0.0064; neighbours 2 N at 1.25–1.54 Å
N ×2 at 0.5867 0.5930 0.8692; neighbours 2 N at 1.25–1.54 Å
O ×2 at 0.2612 0.9114 0.6423; neighbours 1 P at 1.53 Å, 1 Sb at 2.06 Å
O ×2 at 0.1311 0.5460 0.6397; neighbours 1 P at 1.53 Å, 1 Sb at 2.06 Å
O ×2 at 0.8762 0.1604 0.6461; neighbours 1 P at 1.54 Å, 1 Sb at 2.06 Å
O ×2 at 0.5111 0.2922 0.6395; neighbours 1 P at 1.54 Å, 1 Sb at 2.06 Å
F ×2 at 0.1005 0.1922 0.9137; neighbours 1 Sb at 1.85 Å
Volume 129.4 Å³ per formula unit, formation energy −973 kJ/mol